## Polymorphs of Mo2N (calculated, machine-learned potential, ±1.9 kJ/mol)

1) I4_1/amd, 35.7 Å³ per formula unit, energy above the lowest 0.0 kJ/mol
   Mo: 3 N at 2.08–2.12 Å, 2 Mo at 2.78 Å
   N: 6 Mo at 2.08–2.12 Å

2) R-3m, 35.6 Å³ per formula unit, energy above the lowest 10.6 kJ/mol
   Mo: 3 N at 2.14 Å, 9 Mo at 2.81–2.88 Å
   N: 6 Mo at 2.14 Å

* * *

## Polymorphs of MoN (±0.3 kcal/mol)

A) Ima2, 38.4 Å³ per formula unit, relative energy 51.9 kcal/mol; a = 3.114 Å, b = 7.882 Å, c = 6.262 Å
   Mo (0.250, 0.365, 0.992): 2 N at 1.77–1.90 Å, 2 Mo at 2.63 Å
   N (0.250, 0.289, 0.258): 2 Mo at 1.77–1.90 Å

B) P6_3/mmc, 19.8 Å³ per formula unit, relative energy 1.5 kcal/mol; a = 2.841 Å, c = 11.324 Å
   Mo (0.000, 0.000, 0.250): 6 N at 2.14 Å, 8 Mo at 2.83 Å
   Mo (0.000, 0.000, 0.500): 6 N at 2.20 Å, 8 Mo at 2.83 Å
   N (0.333, 0.667, 0.371): 6 Mo at 2.14–2.20 Å

C) P6_3/mmc, 19.7 Å³ per formula unit, relative energy 0.6 kcal/mol; a = 2.840 Å, c = 5.653 Å
   Mo (0.000, 0.000, 0.000): 6 N at 2.16 Å, 8 Mo at 2.83 Å
   N (0.667, 0.333, 0.250): 6 Mo at 2.16 Å

D) P2_1/c, 19.9 Å³ per formula unit, relative energy 0.0 kcal/mol; a = 5.700 Å, b = 5.606 Å, c = 5.734 Å, β = 119.7 °
   Mo (0.998, 0.999, 0.228): 6 N at 2.15–2.18 Å, 5 Mo at 2.62–2.81 Å
   Mo (0.521, 0.499, 0.271): 6 N at 2.13–2.22 Å, 5 Mo at 2.68–2.81 Å
   N (0.333, 0.257, 0.917): 6 Mo at 2.13–2.22 Å
   N (0.166, 0.770, 0.582): 6 Mo at 2.16–2.18 Å

E) R-3m, 19.7 Å³ per formula unit, relative energy 14.4 kcal/mol; a = 2.816 Å, c = 8.624 Å
   Mo (0.000, 0.000, 0.000): 6 N at 2.17 Å, 6 Mo at 2.82 Å
   N (0.333, 0.667, 0.167): 6 Mo at 2.17 Å

F) C2/m, 22.5 Å³ per formula unit, relative energy 10.3 kcal/mol; a = 7.018 Å, b = 3.037 Å, c = 4.232 Å, β = 95.2 °
   Mo (0.325, 0.000, 0.213): 5 N at 2.09–2.17 Å, 2 Mo at 2.51 Å
   N (0.373, 0.000, 0.726): 5 Mo at 2.09–2.17 Å

* * *

## EFe10Mo2N (Immm), E = Tb, Ho, Er and Tm (±5 kJ/mol per atom)

compound,a (Å),b (Å),c (Å),volume per formula unit (Å³),energy of formation (kJ/mol)
TbFe10Mo2N,4.792,8.617,8.678,179.2,-118
HoFe10Mo2N,4.773,8.613,8.677,178.3,-123
ErFe10Mo2N,4.766,8.610,8.674,177.9,-125
TmFe10Mo2N,4.757,8.607,8.673,177.6,-124

* * *

## Polymorphs of MoPNO7 (±7 meV/atom)

A) Pbam, 138.1 Å³ per formula unit, relative energy 0 meV/atom; a = 7.481 Å, b = 12.660 Å, c = 5.832 Å
   Mo: 6 O at 1.70–2.22 Å
   P: 4 O at 1.53 Å
   N: 1 O at 1.07 Å
   O: 0 to 1 Mo at 1.70–2.22 Å, 0 to 1 P at 1.53 Å, 0 to 1 N at 1.07 Å

B) P2_1/c, 146.8 Å³ per formula unit, relative energy 62 meV/atom; a = 6.037 Å, b = 7.991 Å, c = 12.305 Å, β = 98.4 °
   Mo: 6 O at 1.67–2.63 Å
   P: 4 O at 1.50–1.63 Å
   N: 2 O at 1.18–1.42 Å
   O: 0 to 1 N at 1.18–1.42 Å, 0 to 1 Mo at 1.67–2.63 Å, 0 to 1 P at 1.50–1.63 Å

* * *

## Crystal structures (±0.05 eV/atom)

### Sr2FeMoNO5
Space group Cm (No. 8), 20 atoms in the conventional cell
Cell: a = 7.808 Å, b = 7.853 Å, c = 5.585 Å, β = 134.00 °
Sr ×4 at 0.9837 0.7510 0.4741; neighbours 10 O at 2.54–3.10 Å, 2 N at 2.69–2.87 Å
Fe ×2 at 0.9865 0.5000 0.9717; neighbours 5 O at 1.86–2.03 Å, 1 N at 2.23 Å
Mo ×2 at 0.4758 0.5000 0.9575; neighbours 1 N at 1.74 Å, 5 O at 1.94–2.24 Å
N ×2 at 0.2418 0.5000 0.5250; neighbours 1 Mo at 1.74 Å, 1 Fe at 2.23 Å, 4 Sr at 2.69–2.87 Å
O ×4 at 0.0113 0.7550 0.0236; neighbours 1 Mo at 1.94 Å, 1 Fe at 2.01 Å, 4 Sr at 2.65–2.97 Å
O ×2 at 0.7857 0.5000 0.5118; neighbours 1 Fe at 1.86 Å, 1 Mo at 2.24 Å, 4 Sr at 2.60–2.96 Å
O ×2 at 0.2901 0.5000 0.0702; neighbours 1 Mo at 1.94 Å, 1 Fe at 2.03 Å, 4 Sr at 2.54–3.10 Å
O ×2 at 0.7300 0.5000 0.9682; neighbours 1 Mo at 1.94 Å, 1 Fe at 1.99 Å, 4 Sr at 2.79–2.83 Å
Volume 123.2 Å³ per formula unit, formation energy -2.262 eV/atom

### Fe3PtMo6N2
Space group P2_1 (No. 4), 24 atoms in the conventional cell
Cell: a = 6.705 Å, b = 6.713 Å, c = 6.713 Å, β = 90.26 °
Fe ×2 at 0.6801 0.1811 0.5663; neighbours 3 Fe at 2.41–2.46 Å, 9 Mo at 2.77–2.83 Å
Fe ×2 at 0.5656 0.9309 0.3267; neighbours 2 Fe at 2.45 Å, 1 Pt at 2.55 Å, 9 Mo at 2.69–2.90 Å
Fe ×2 at 0.0770 0.5715 0.1912; neighbours 1 Fe at 2.41 Å, 2 Pt at 2.54 Å, 9 Mo at 2.70–3.00 Å
Mo ×2 at 0.0482 0.3775 0.5419; neighbours 2 N at 2.09–2.12 Å, 5 Fe at 2.70–2.85 Å, 6 Mo at 2.79–2.84 Å, 1 Pt at 2.81 Å
Mo ×2 at 0.5496 0.1234 0.9540; neighbours 2 N at 2.09 Å, 4 Fe at 2.71–2.90 Å, 2 Pt at 2.78–2.83 Å, 6 Mo at 2.78–2.84 Å
Mo ×2 at 0.6182 0.7924 0.7001; neighbours 2 N at 2.10 Å, 5 Fe at 2.69–2.86 Å, 1 Pt at 2.79 Å, 6 Mo at 2.79–2.84 Å
Mo ×2 at 0.1269 0.7057 0.7982; neighbours 2 N at 2.08–2.11 Å, 4 Fe at 2.78–2.89 Å, 6 Mo at 2.78–2.87 Å, 2 Pt at 2.80–2.86 Å
Mo ×2 at 0.2088 0.9499 0.1312; neighbours 2 N at 2.09 Å, 4 Fe at 2.72–3.00 Å, 6 Mo at 2.79–2.87 Å, 2 Pt at 2.80–2.81 Å
Mo ×2 at 0.2940 0.0479 0.6249; neighbours 2 N at 2.10–2.12 Å, 5 Fe at 2.76–2.82 Å, 6 Mo at 2.79–2.84 Å, 1 Pt at 2.84 Å
Pt ×2 at 0.1838 0.3158 0.9337; neighbours 3 Fe at 2.54 Å, 9 Mo at 2.78–2.86 Å
N ×2 at 0.8745 0.6273 0.6264; neighbours 6 Mo at 2.09–2.12 Å
N ×2 at 0.3744 0.8765 0.8777; neighbours 6 Mo at 2.08–2.12 Å
Volume 151.1 Å³ per formula unit, formation energy -0.232 eV/atom

### FePtMo3N
Space group P2_13 (No. 198), 24 atoms in the conventional cell
Cell: a = 6.753 Å
Fe ×4 at 0.6817 0.3183 0.8183; neighbours 3 Pt at 2.52 Å, 9 Mo at 2.75–2.92 Å
Mo ×12 at 0.3005 0.4591 0.8729; neighbours 2 N at 2.10–2.13 Å, 3 Fe at 2.75–2.92 Å, 3 Pt at 2.79–2.85 Å, 6 Mo at 2.80–2.89 Å
Pt ×4 at 0.0645 0.9355 0.4355; neighbours 3 Fe at 2.52 Å, 9 Mo at 2.79–2.85 Å
N ×4 at 0.3747 0.6253 0.1253; neighbours 6 Mo at 2.10–2.13 Å
Volume 77.0 Å³ per formula unit, formation energy -0.313 eV/atom

### FeRh3Mo6N2
Space group P2_1 (No. 4), 24 atoms in the conventional cell
Cell: a = 6.741 Å, b = 6.746 Å, c = 6.755 Å, β = 90.47 °
Fe ×2 at 0.3195 0.6847 0.9363; neighbours 3 Rh at 2.47 Å, 9 Mo at 2.75–2.92 Å
Mo ×2 at 0.4525 0.6224 0.5455; neighbours 2 N at 2.10 Å, 5 Rh at 2.75–2.91 Å, 6 Mo at 2.80–2.87 Å, 1 Fe at 2.83 Å
Mo ×2 at 0.9575 0.8735 0.9495; neighbours 2 N at 2.12 Å, 4 Rh at 2.73–2.84 Å, 2 Fe at 2.75–2.92 Å, 6 Mo at 2.80–2.90 Å
Mo ×2 at 0.8753 0.2024 0.7013; neighbours 2 N at 2.11 Å, 5 Rh at 2.77–2.90 Å, 1 Fe at 2.79 Å, 6 Mo at 2.80–2.85 Å
Mo ×2 at 0.3775 0.2984 0.7934; neighbours 2 N at 2.11 Å, 4 Rh at 2.73–2.81 Å, 6 Mo at 2.80–2.90 Å, 2 Fe at 2.81–2.83 Å
Mo ×2 at 0.2943 0.0469 0.1278; neighbours 2 N at 2.12 Å, 4 Rh at 2.74–2.85 Å, 2 Fe at 2.77–2.80 Å, 6 Mo at 2.82–2.88 Å
Mo ×2 at 0.1993 0.9553 0.6245; neighbours 2 N at 2.11 Å, 5 Rh at 2.74–2.91 Å, 6 Mo at 2.80–2.87 Å, 1 Fe at 2.90 Å
Rh ×2 at 0.8121 0.8139 0.5656; neighbours 3 Rh at 2.57 Å, 9 Mo at 2.73–2.88 Å
Rh ×2 at 0.9298 0.0639 0.3043; neighbours 1 Fe at 2.47 Å, 2 Rh at 2.57 Å, 9 Mo at 2.73–2.91 Å
Rh ×2 at 0.4395 0.4362 0.1787; neighbours 2 Fe at 2.47 Å, 1 Rh at 2.57 Å, 9 Mo at 2.74–2.91 Å
N ×2 at 0.6265 0.3751 0.6216; neighbours 6 Mo at 2.10–2.12 Å
N ×2 at 0.1260 0.1272 0.8741; neighbours 6 Mo at 2.11–2.13 Å
Volume 153.6 Å³ per formula unit, formation energy -0.269 eV/atom